Crystal structure (computed, from a machine-learned potential, ±3 kJ/mol per atom)

### LiCrV2O6
Space group P1 (No. 1), 10 atoms in the conventional cell
Cell: a = 4.903 Å, b = 4.954 Å, c = 5.271 Å, α = 116.80 °, β = 90.09 °, γ = 119.17 °
Li ×1 at 0.2718 0.5766 0.8632; neighbours 6 O at 1.91–2.31 Å
V ×1 at 0.0318 0.0440 0.0167; neighbours 6 O at 1.72–2.28 Å
V ×1 at 0.4994 0.0287 0.5031; neighbours 6 O at 1.71–2.24 Å
Cr ×1 at 0.8135 0.6071 0.4073; neighbours 6 O at 1.92–2.05 Å
O ×1 at 0.0950 0.8147 0.2064; neighbours 1 Cr at 1.92 Å, 2 V at 1.94–1.99 Å, 1 Li at 2.12 Å
O ×1 at 0.3845 0.4683 0.2043; neighbours 2 V at 1.72–2.24 Å, 1 Cr at 1.99 Å, 1 Li at 2.23 Å
O ×1 at 0.7326 0.1173 0.2132; neighbours 2 V at 1.88–1.99 Å, 1 Cr at 1.98 Å, 1 Li at 2.31 Å
O ×1 at 0.2084 0.8163 0.6931; neighbours 1 Li at 1.91 Å, 2 V at 1.91–2.04 Å, 1 Cr at 1.93 Å
O ×1 at 0.6042 0.4657 0.6994; neighbours 2 V at 1.71–2.28 Å, 1 Li at 2.04 Å, 1 Cr at 2.05 Å
O ×1 at 0.8597 0.0628 0.6948; neighbours 2 V at 1.93–1.95 Å, 1 Cr at 1.96 Å, 1 Li at 2.07 Å
Volume 95.7 Å³ per formula unit, formation energy -2343 kJ/mol